## Relaxed crystal structures (computed, ±1.2 kcal/mol per atom)

### HNS3
Space group Pnma (No. 62), 40 atoms in the conventional cell
Cell: a = 7.660 Å, b = 12.746 Å, c = 7.306 Å
H ×4 at 0.3315 0.2500 0.8455
H ×4 at 0.1417 0.2500 0.1340
S ×8 at 0.1119 0.1336 0.7726
S ×8 at 0.1939 0.0938 0.5136
S ×8 at 0.9997 0.1346 0.3298
N ×4 at 0.1989 0.2500 0.8337
N ×4 at 0.0507 0.2500 0.2353
Volume 89.2 Å³ per formula unit, formation energy 13 kcal/mol

---

### SnGeS3
Space group P2_1/c (No. 14), 20 atoms in the conventional cell
Cell: a = 7.246 Å, b = 10.231 Å, c = 6.797 Å, β = 105.58 °
Sn ×4 at 0.3741 0.5751 0.2216
Ge ×4 at 0.1809 0.2879 0.5053
S ×4 at 0.5541 0.8269 0.4133
S ×4 at 0.9849 0.2195 0.6884
S ×4 at 0.2764 0.4905 0.5813
Volume 121.3 Å³ per formula unit, formation energy −55 kcal/mol

---

### Li2ScFeSi4O12
Space group C2 (No. 5), 40 atoms in the conventional cell
Cell: a = 9.660 Å, b = 8.805 Å, c = 5.305 Å, β = 110.13 °
Li ×2 at 0.0000 0.2524 0.5000
Li ×2 at 0.0000 0.7540 0.0000
Sc ×2 at 0.0000 0.8998 0.5000
Fe ×2 at 0.0000 0.1072 0.0000
Si ×4 at 0.7992 0.5872 0.5189
Si ×4 at 0.7994 0.4108 0.0224
O ×4 at 0.6187 0.5865 0.3949
O ×4 at 0.6196 0.4176 0.9110
O ×4 at 0.8698 0.7515 0.5966
O ×4 at 0.8589 0.5080 0.2990
O ×4 at 0.8711 0.2448 0.0926
O ×4 at 0.8532 0.4869 0.7929
Volume 211.8 Å³ per formula unit, formation energy −1393 kcal/mol

---

### CsYbS2
Space group R-3m (No. 166), 12 atoms in the conventional cell
Cell: a = 4.001 Å, c = 23.836 Å
Cs ×3 at 0.6667 0.3333 0.3333
Yb ×3 at 0.3333 0.6667 0.1667
S ×6 at 0.0000 0.0000 0.2270
Volume 110.1 Å³ per formula unit, formation energy −182 kcal/mol

---

### Rb3InP2
Space group P-1 (No. 2), 48 atoms in the conventional cell
Cell: a = 9.334 Å, b = 12.404 Å, c = 15.699 Å, α = 97.28 °, β = 106.94 °, γ = 106.23 °
Rb ×2 at 0.6822 0.1196 0.5193
Rb ×2 at 0.1467 0.5888 0.4744
Rb ×2 at 0.3918 0.3973 0.3565
Rb ×2 at 0.4640 0.4228 0.8051
Rb ×2 at 0.0778 0.3937 0.0903
Rb ×2 at 0.5855 0.9353 0.7478
Rb ×2 at 0.7793 0.4117 0.2444
Rb ×2 at 0.8357 0.9216 0.3464
Rb ×2 at 0.0201 0.2667 0.8218
Rb ×2 at 0.6129 0.1220 0.0856
Rb ×2 at 0.3353 0.7470 0.1196
Rb ×2 at 0.0179 0.0973 0.1960
In ×2 at 0.4386 0.2832 0.5782
In ×2 at 0.0758 0.2310 0.4424
In ×2 at 0.1738 0.1086 0.0115
In ×2 at 0.5778 0.6451 0.9916
P ×2 at 0.2756 0.1278 0.4313
P ×2 at 0.6280 0.7222 0.8511
P ×2 at 0.2859 0.5125 0.9620
P ×2 at 0.1246 0.8997 0.0384
P ×2 at 0.7665 0.6186 0.4110
P ×2 at 0.7064 0.3400 0.6876
P ×2 at 0.1909 0.8070 0.6598
P ×2 at 0.3121 0.1551 0.8902
Volume 203.2 Å³ per formula unit, formation energy −61 kcal/mol

---

### BaBe2B2O6
Space group Fddd (No. 70), 88 atoms in the conventional cell, origin choice 2
Cell: a = 6.247 Å, b = 11.666 Å, c = 12.970 Å
Ba ×8 at 0.1250 0.6250 0.6250
Be ×16 at 0.3750 0.8750 0.7826
B ×16 at 0.3750 0.6597 0.8750
O ×16 at 0.3750 0.4727 0.3750
O ×32 at 0.0829 0.3987 0.7140
Volume 118.2 Å³ per formula unit, formation energy −784 kcal/mol

---

### ZnBi2O4
Space group P1 (No. 1), 42 atoms in the conventional cell
Cell: a = 6.557 Å, b = 6.917 Å, c = 15.565 Å, α = 84.71 °, β = 84.73 °, γ = 69.82 °
Zn ×1 at 0.7752 0.4026 0.0439
Zn ×1 at 0.1083 0.6779 0.3404
Zn ×1 at 0.4657 0.7331 0.2024
Zn ×1 at 0.8044 0.4080 0.6775
Zn ×1 at 0.9814 0.5762 0.5171
Zn ×1 at 0.5396 0.2306 0.7995
Bi ×1 at 0.9304 0.8087 0.1563
Bi ×1 at 0.5494 0.0024 0.3753
Bi ×1 at 0.4913 0.9581 0.0084
Bi ×1 at 0.3693 0.3039 0.1687
Bi ×1 at 0.4843 0.5158 0.4805
Bi ×1 at 0.1601 0.6589 0.7110
Bi ×1 at 0.9504 0.0671 0.5032
Bi ×1 at 0.0543 0.1601 0.8445
Bi ×1 at 0.8829 0.2870 0.2562
Bi ×1 at 0.6722 0.7052 0.8359
Bi ×1 at 0.4859 0.9425 0.6240
Bi ×1 at 0.1742 0.5279 0.9718
O ×1 at 0.6833 0.6778 0.0976
O ×1 at 0.6260 0.9105 0.2459
O ×1 at 0.0960 0.3150 0.0660
O ×1 at 0.6469 0.1931 0.0850
O ×1 at 0.2422 0.4565 0.4251
O ×1 at 0.9891 0.5449 0.2503
O ×1 at 0.2255 0.6131 0.5806
O ×1 at 0.5458 0.4418 0.2502
O ×1 at 0.8444 0.7979 0.4238
O ×1 at 0.2881 0.5888 0.0940
O ×1 at 0.3568 0.8253 0.4173
O ×1 at 0.1583 0.8575 0.2432
O ×1 at 0.8428 0.1478 0.7557
O ×1 at 0.6109 0.1429 0.5459
O ×1 at 0.9231 0.3325 0.5626
O ×1 at 0.4904 0.5116 0.7374
O ×1 at 0.8370 0.4162 0.9157
O ×1 at 0.8349 0.2542 0.3907
O ×1 at 0.0692 0.4030 0.7478
O ×1 at 0.7880 0.7162 0.6309
O ×1 at 0.4028 0.7615 0.9227
O ×1 at 0.7642 0.8875 0.9220
O ×1 at 0.4447 0.0202 0.7521
O ×1 at 0.3831 0.2615 0.9123
Volume 109.7 Å³ per formula unit, formation energy −201 kcal/mol

---

### Li4Mn3P4O16
Space group P1 (No. 1), 54 atoms in the conventional cell
Cell: a = 7.498 Å, b = 7.614 Å, c = 11.037 Å, α = 104.76 °, β = 105.42 °, γ = 102.82 °
Li ×1 at 0.7295 0.5046 0.2662
Li ×1 at 0.2724 0.7487 0.0192
Li ×1 at 0.7439 0.2616 0.0075
Li ×1 at 0.9720 0.9931 0.4943
Li ×1 at 0.2334 0.7336 0.4862
Li ×1 at 0.5248 0.4758 0.4825
Li ×1 at 0.2562 0.0025 0.2828
Li ×1 at 0.0082 0.0018 0.0124
Mn ×1 at 0.2103 0.4689 0.2149
Mn ×1 at 0.7446 0.9915 0.7145
Mn ×1 at 0.7347 0.9887 0.2282
Mn ×1 at 0.2897 0.0416 0.7874
Mn ×1 at 0.2594 0.5015 0.7270
Mn ×1 at 0.7870 0.5328 0.7860
P ×1 at 0.3923 0.1327 0.0932
P ×1 at 0.5196 0.7715 0.3980
P ×1 at 0.9734 0.7189 0.6014
P ×1 at 0.8837 0.6427 0.0902
P ×1 at 0.1167 0.3668 0.9131
P ×1 at 0.0224 0.2799 0.3967
P ×1 at 0.4730 0.2208 0.6008
P ×1 at 0.6206 0.8751 0.9108
O ×1 at 0.2494 0.1943 0.1595
O ×1 at 0.2450 0.4969 0.0565
O ×1 at 0.5527 0.2890 0.0945
O ×1 at 0.5033 0.5620 0.3205
O ×1 at 0.9408 0.6892 0.4559
O ×1 at 0.1844 0.7249 0.6701
O ×1 at 0.6786 0.2178 0.6697
O ×1 at 0.9815 0.9288 0.6705
O ×1 at 0.6870 0.9197 0.3938
O ×1 at 0.1728 0.4315 0.3752
O ×1 at 0.9533 0.2075 0.9099
O ×1 at 0.2560 0.0048 0.9448
O ×1 at 0.4625 0.9869 0.1561
O ×1 at 0.9530 0.4995 0.1575
O ×1 at 0.7555 0.7205 0.1625
O ×1 at 0.7604 0.0100 0.0481
O ×1 at 0.5481 0.0104 0.8364
O ×1 at 0.0486 0.5069 0.8426
O ×1 at 0.2436 0.2950 0.8353
O ×1 at 0.0490 0.7940 0.0867
O ×1 at 0.3170 0.0731 0.6244
O ×1 at 0.8205 0.5745 0.6257
O ×1 at 0.0116 0.0684 0.3259
O ×1 at 0.3156 0.7827 0.3336
O ×1 at 0.8115 0.2653 0.3205
O ×1 at 0.0649 0.3072 0.5424
O ×1 at 0.5392 0.7765 0.5416
O ×1 at 0.4235 0.1992 0.4564
O ×1 at 0.4907 0.4313 0.6791
O ×1 at 0.4553 0.7209 0.9087
O ×1 at 0.7551 0.5066 0.9442
O ×1 at 0.7511 0.8004 0.8353
Volume 279.1 Å³ per formula unit, formation energy −1555 kcal/mol